Crystal structures of Cr3N4 (computed, ±7 meV/atom)

1) Fd-3m, 67.3 Å³ per formula unit, energy above the lowest 40 meV/atom
   Cr: 4 N at 1.79 Å
   Cr: 6 N at 2.02 Å
   N: 4 Cr at 1.79–2.02 Å
2) Pnma, 70.6 Å³ per formula unit, energy above the lowest 0 meV/atom
   Cr: 6 N at 2.01–2.06 Å
   Cr: 6 N at 2.05–2.11 Å
   Cr: 4 N at 1.73–1.77 Å
   N: 4 Cr at 1.73–2.05 Å
   N: 4 Cr at 1.77–2.05 Å
   N: 4 Cr at 1.75–2.11 Å
3) P31c, 87.4 Å³ per formula unit, energy above the lowest 185 meV/atom
   Cr: 4 N at 1.83–1.86 Å
   Cr: 4 N at 1.84 Å
   N: 3 Cr at 1.84 Å
   N: 3 Cr at 1.84–1.86 Å
   N: 3 Cr at 1.84 Å
   N: 3 Cr at 1.83 Å

---

Crystal structures of Cr3Ni

a) I4/mmm, 46.9 Å³ per formula unit, energy above the lowest 29 meV/atom
   Cr: 8 Cr at 2.54 Å, 4 Ni at 2.57 Å
   Cr: 4 Ni at 2.54 Å, 8 Cr at 2.54–2.57 Å
   Ni: 12 Cr at 2.54–2.57 Å

b) Pm-3m, 46.7 Å³ per formula unit, energy above the lowest 3 meV/atom
   Cr: 4 Ni at 2.55 Å, 8 Cr at 2.55 Å
   Ni: 12 Cr at 2.55 Å

c) Fm-3m, 48.5 Å³ per formula unit, energy above the lowest 0 meV/atom
   Cr: 10 Cr at 2.51–2.90 Å, 4 Ni at 2.51 Å
   Cr: 8 Cr at 2.51 Å, 6 Ni at 2.90 Å
   Ni: 14 Cr at 2.51–2.90 Å

---

Crystal structures of Cr3O2F2

1) P2_1/c, 88.7 Å³ per formula unit, energy above the lowest 8 meV/atom
   Cr: 2 to 4 O at 1.95–2.35 Å, 0 to 3 F at 1.99–2.44 Å
   O: 4 to 5 Cr at 1.95–2.35 Å
   F: 2 to 3 Cr at 1.99–2.44 Å

2) P2_1/c, 91.2 Å³ per formula unit, energy above the lowest 0 meV/atom
   Cr: 2 to 3 O at 1.99–2.04 Å, 2 F at 2.01–2.43 Å
   O: 4 Cr at 1.99–2.04 Å
   F: 3 Cr at 2.01–2.43 Å